## Isostructural X2Nb3Cl7O5, X = K, Rb and Cs, C2/c (No. 15) (calculated, from a machine-learned potential, ±3 kJ/mol per atom)

K2Nb3Cl7O5: a 16.653 Å; b 8.825 Å; c 11.066 Å; β 113.6 °; volume per formula unit 372.7 Å³; energy of formation -3692 kJ/mol. Rb2Nb3Cl7O5: a 16.728 Å; b 8.875 Å; c 11.035 Å; β 111.5 °; volume per formula unit 381.1 Å³; energy of formation -3724 kJ/mol. Cs2Nb3Cl7O5: a 17.054 Å; b 8.920 Å; c 11.051 Å; β 109.5 °; volume per formula unit 396.1 Å³; energy of formation -3760 kJ/mol.

---

## Median bond lengths in relaxed crystals

| bond | neighbours | average length, median (Å) | average length, middle 80% (Å) | crystals | example |
| --- | --- | --- | --- | --- | --- |
| Nb(IV)–Cl | 6 | 2.41 | 2.40–2.41 | 4 | NbCl4 |
| Mo(IV)–Cl | 6 | 2.38 | 2.36–2.44 | 4 | MoCl4 |
| Tc(IV)–Cl | 6 | 2.35 | 2.35–2.36 | 4 | Rb2TcCl6 |

---

## Solid-state reactions, energies at 0 K

NbCl5 + NaCl → NaNbCl6   -0.03 ± 0.06 eV
MgBr2 + 6 LiBr → Li6MgBr8   -0.02 ± 0.11 eV
P2O5 + B2O3 → 2 BPO4   -2.25 ± 0.2 eV

---

## Li4Co3NbO8 polymorphs (±2 kcal/mol)

A) P1, 179.8 Å³ per formula unit, energy above the lowest 20.5 kcal/mol; a = 5.015 Å, b = 5.572 Å, c = 6.435 Å, α = 90.0 °, β = 89.6 °, γ = 89.9 °
   Li: 4 O at 1.89–2.11 Å
   Nb: 4 O at 1.85 Å
   Co: 4 O at 1.85–2.06 Å
   O: 0 to 1 Nb at 1.85 Å, 2 Li at 1.89–2.11 Å, 1 to 2 Co at 1.85–2.06 Å

B) C2/m, 146.5 Å³ per formula unit, energy above the lowest 0.2 kcal/mol; a = 10.229 Å, b = 5.935 Å, c = 5.917 Å, β = 125.3 °
   Li: 6 O at 2.06–2.26 Å
   Nb: 6 O at 1.99 Å
   Co: 6 O at 1.92–2.11 Å
   O: 2 to 3 Co at 1.92–2.11 Å, 3 Li at 2.06–2.26 Å, 0 to 1 Nb at 1.99 Å

C) C2/c, 146.4 Å³ per formula unit, energy above the lowest 0.0 kcal/mol; a = 10.257 Å, b = 5.918 Å, c = 10.237 Å, β = 109.5 °
   Li: 6 O at 2.06–2.35 Å
   Nb: 6 O at 1.99 Å
   Co: 6 O at 1.91–2.12 Å
   O: 2 to 3 Co at 1.91–2.12 Å, 3 Li at 2.06–2.35 Å, 0 to 1 Nb at 1.99 Å